Crystal structures (calculated, machine-learned potential, ±5 kJ/mol per atom)

### Mg14ZnC
Space group P1 (No. 1), 16 atoms in the conventional cell
Cell: a = 5.513 Å, b = 7.715 Å, c = 8.297 Å, α = 72.54 °, β = 82.63 °, γ = 88.90 °
Mg ×1 at 0.3749 0.9589 0.6485; neighbours 11 Mg at 3.08–3.24 Å, 1 Zn at 3.17 Å
Mg ×1 at 0.4374 0.0906 0.2508; neighbours 12 Mg at 3.06–3.24 Å
Mg ×1 at 0.5767 0.3665 0.4467; neighbours 1 C at 2.20 Å, 12 Mg at 3.08–3.27 Å
Mg ×1 at 0.9072 0.0307 0.4465; neighbours 12 Mg at 3.10–3.23 Å
Mg ×1 at 0.6491 0.4980 0.0506; neighbours 1 C at 2.20 Å, 10 Mg at 3.03–3.24 Å, 1 Zn at 3.10 Å
Mg ×1 at 0.8542 0.8955 0.8469; neighbours 11 Mg at 3.08–3.28 Å, 1 Zn at 3.08 Å
Mg ×1 at 0.1278 0.4295 0.2380; neighbours 1 C at 2.18 Å, 11 Mg at 3.03–3.29 Å, 1 Zn at 3.15 Å
Mg ×1 at 0.3031 0.8145 0.0481; neighbours 1 C at 2.20 Å, 11 Mg at 3.03–3.27 Å, 1 Zn at 3.16 Å
Mg ×1 at 0.0250 0.2952 0.6564; neighbours 1 Zn at 3.04 Å, 11 Mg at 3.10–3.29 Å
Mg ×1 at 0.2302 0.6866 0.4535; neighbours 1 C at 2.21 Å, 1 Zn at 3.02 Å, 11 Mg at 3.10–3.28 Å
Mg ×1 at 0.4880 0.2337 0.8539; neighbours 1 Zn at 3.04 Å, 11 Mg at 3.09–3.28 Å
Mg ×1 at 0.7027 0.6276 0.6653; neighbours 10 Mg at 3.03–3.28 Å, 2 Zn at 3.03–3.11 Å
Mg ×1 at 0.9675 0.1605 0.0513; neighbours 11 Mg at 3.09–3.24 Å, 1 Zn at 3.19 Å
Mg ×1 at 0.7541 0.7587 0.2554; neighbours 1 C at 2.18 Å, 12 Mg at 3.06–3.27 Å
Zn ×1 at 0.1627 0.5601 0.8377; neighbours 11 Mg at 3.02–3.19 Å
C ×1 at 0.4393 0.5935 0.2505; neighbours 6 Mg at 2.18–2.21 Å
Volume 333.8 Å³ per formula unit, formation energy 110 kJ/mol

### Mg6ZnC
Space group Amm2 (No. 38), 16 atoms in the conventional cell
Cell: a = 3.582 Å, b = 8.494 Å, c = 9.711 Å
Mg ×4 at 0.0000 0.7567 0.8578; neighbours 1 C at 2.38 Å, 8 Mg at 2.75–3.18 Å, 2 Zn at 3.19–3.26 Å
Mg ×4 at 0.5000 0.6680 0.1177; neighbours 2 C at 2.57 Å, 8 Mg at 2.85–3.42 Å
Mg ×2 at 0.5000 0.5000 0.8168; neighbours 2 Zn at 2.70 Å, 8 Mg at 2.85–3.42 Å
Mg ×2 at 0.5000 0.5000 0.3873; neighbours 2 C at 2.31 Å, 6 Mg at 2.75–2.98 Å, 2 Zn at 2.79 Å
Zn ×2 at 0.0000 0.5000 0.6081; neighbours 8 Mg at 2.70–3.26 Å
C ×2 at 0.0000 0.5000 0.2368; neighbours 8 Mg at 2.31–2.57 Å
Volume 147.7 Å³ per formula unit, formation energy 214 kJ/mol

### Mg3ZnC
Space group Pm-3m (No. 221), 5 atoms in the conventional cell
Cell: a = 4.383 Å
Mg ×3 at 0.5000 0.0000 0.0000; neighbours 2 C at 2.19 Å, 4 Zn at 3.10 Å, 8 Mg at 3.10 Å
Zn ×1 at 0.5000 0.5000 0.5000; neighbours 12 Mg at 3.10 Å
C ×1 at 0.0000 0.0000 0.0000; neighbours 6 Mg at 2.19 Å
Volume 84.2 Å³ per formula unit, formation energy 68 kJ/mol

### Mg6ZrC
Space group Pm (No. 6), 8 atoms in the conventional cell
Cell: a = 7.370 Å, b = 3.500 Å, c = 7.614 Å, β = 116.58 °
Mg ×1 at 0.5398 0.5000 0.8985; neighbours 1 C at 2.27 Å, 11 Mg at 2.98–3.50 Å, 1 Zr at 3.60 Å
Mg ×1 at 0.1442 0.5000 0.9175; neighbours 1 C at 2.15 Å, 9 Mg at 2.98–3.50 Å, 1 Zr at 3.12 Å
Mg ×1 at 0.9704 0.0000 0.1363; neighbours 9 Mg at 3.00–3.50 Å, 2 Zr at 3.22 Å
Mg ×1 at 0.6316 0.0000 0.2551; neighbours 2 C at 2.13 Å, 2 Zr at 3.01 Å, 7 Mg at 3.01–3.50 Å
Mg ×1 at 0.1444 0.0000 0.5759; neighbours 9 Mg at 3.00–3.50 Å, 2 Zr at 3.25 Å
Mg ×1 at 0.7450 0.0000 0.6926; neighbours 9 Mg at 3.03–3.50 Å, 2 Zr at 3.23 Å
Zr ×1 at 0.3743 0.5000 0.3760; neighbours 1 C at 2.05 Å, 10 Mg at 3.01–3.60 Å, 2 Zr at 3.50 Å
C ×1 at 0.4501 0.5000 0.1480; neighbours 1 Zr at 2.05 Å, 4 Mg at 2.13–2.27 Å
Volume 175.6 Å³ per formula unit, formation energy 144 kJ/mol

### Mg14ZrC
Space group Cm (No. 8), 32 atoms in the conventional cell
Cell: a = 10.832 Å, b = 6.370 Å, c = 10.373 Å, β = 98.96 °
Mg ×4 at 0.0242 0.7443 0.1302; neighbours 10 Mg at 3.02–3.26 Å, 2 Zr at 3.13–3.17 Å
Mg ×2 at 0.8543 0.5000 0.6366; neighbours 1 C at 2.19 Å, 10 Mg at 3.12–3.34 Å
Mg ×4 at 0.6033 0.7556 0.6298; neighbours 1 C at 2.19 Å, 10 Mg at 3.08–3.26 Å
Mg ×2 at 0.7785 0.5000 0.1278; neighbours 10 Mg at 3.08–3.20 Å, 2 Zr at 3.19 Å
Mg ×4 at 0.3950 0.7535 0.3871; neighbours 1 C at 2.22 Å, 1 Zr at 3.08 Å, 10 Mg at 3.11–3.23 Å
Mg ×2 at 0.5718 0.0000 0.8928; neighbours 11 Mg at 3.02–3.27 Å, 1 Zr at 3.18 Å
Mg ×2 at 0.6409 0.5000 0.3668; neighbours 12 Mg at 3.05–3.34 Å
Mg ×4 at 0.8136 0.7576 0.8819; neighbours 10 Mg at 3.06–3.28 Å, 1 Zr at 3.21 Å
Mg ×2 at 0.6439 0.0000 0.3837; neighbours 1 C at 2.21 Å, 1 Zr at 3.07 Å, 10 Mg at 3.08–3.19 Å
Mg ×2 at 0.5631 0.5000 0.8787; neighbours 11 Mg at 3.12–3.20 Å
Zr ×2 at 0.7805 0.0000 0.1454; neighbours 12 Mg at 3.07–3.21 Å
C ×2 at 0.4983 0.0000 0.5105; neighbours 6 Mg at 2.19–2.22 Å
Volume 353.5 Å³ per formula unit, formation energy 153 kJ/mol

### Mn6C
Space group Fd-3m (No. 227), 112 atoms in the conventional cell, origin choice 2
Cell: a = 10.753 Å
Mn ×16 at 0.7500 0.2500 0.0000; neighbours 12 Mn at 2.33–2.76 Å
Mn ×32 at 0.9593 0.4593 0.7907; neighbours 12 Mn at 2.33–2.75 Å
Mn ×48 at 0.6250 0.6250 0.9359; neighbours 2 C at 2.02 Å, 14 Mn at 2.53–2.88 Å
C ×16 at 0.7500 0.7500 0.0000; neighbours 6 Mn at 2.02 Å
Volume 77.7 Å³ per formula unit, formation energy 37 kJ/mol

---

Crystal structures (±0.03 eV/atom)

NaMnCPO7
Space group P-1 (No. 2), 44 atoms in the conventional cell
Cell: a = 7.582 Å, b = 7.977 Å, c = 9.167 Å, α = 84.92 °, β = 87.60 °, γ = 78.68 °
Na ×2 at 0.1585 0.4456 0.2280; neighbours 7 O at 2.24–2.77 Å
Na ×2 at 0.7780 0.0880 0.2159; neighbours 5 O at 2.24–3.00 Å
Mn ×2 at 0.2680 0.9941 0.3453; neighbours 6 O at 1.87–1.95 Å, 1 C at 2.35 Å
Mn ×2 at 0.7627 0.4977 0.3462; neighbours 6 O at 1.88–1.92 Å, 1 C at 2.33 Å
P ×2 at 0.4770 0.2649 0.4382; neighbours 4 O at 1.51–1.54 Å
P ×2 at 0.9796 0.7664 0.4368; neighbours 4 O at 1.52–1.54 Å
C ×2 at 0.6941 0.5588 0.0989; neighbours 3 O at 1.21–1.33 Å, 1 Mn at 2.33 Å
C ×2 at 0.1962 0.0520 0.0971; neighbours 3 O at 1.21–1.33 Å, 1 Mn at 2.35 Å
O ×2 at 0.3383 0.4051 0.0294; neighbours 1 C at 1.21 Å, 1 Na at 2.24 Å
O ×2 at 0.8405 0.9183 0.0311; neighbours 1 C at 1.21 Å, 1 Na at 2.24 Å
O ×2 at 0.3403 0.9497 0.1510; neighbours 1 C at 1.31 Å, 1 Mn at 1.88 Å
O ×2 at 0.8375 0.4487 0.1516; neighbours 1 C at 1.33 Å, 1 Mn at 1.90 Å, 2 Na at 2.56–3.00 Å
O ×2 at 0.5955 0.6200 0.2112; neighbours 1 C at 1.32 Å, 1 Mn at 1.88 Å
O ×2 at 0.0955 0.1182 0.2086; neighbours 1 C at 1.33 Å, 1 Mn at 1.92 Å, 2 Na at 2.46–2.77 Å
O ×2 at 0.6464 0.3084 0.3585; neighbours 1 P at 1.54 Å, 1 Mn at 1.88 Å, 1 Na at 2.32 Å
O ×2 at 0.1496 0.8090 0.3588; neighbours 1 P at 1.53 Å, 1 Mn at 1.87 Å
O ×2 at 0.3873 0.1817 0.3231; neighbours 1 P at 1.54 Å, 1 Mn at 1.89 Å, 1 Na at 2.56 Å
O ×2 at 0.9002 0.6714 0.3238; neighbours 1 P at 1.54 Å, 1 Mn at 1.88 Å, 1 Na at 2.57 Å
O ×2 at 0.3443 0.4283 0.4746; neighbours 1 P at 1.54 Å, 1 Mn at 1.89 Å, 1 Na at 2.69 Å
O ×2 at 0.4766 0.8554 0.4257; neighbours 1 P at 1.51 Å, 1 Mn at 1.88 Å
O ×2 at 0.9755 0.3484 0.4224; neighbours 1 P at 1.52 Å, 1 Mn at 1.92 Å, 1 Na at 2.38 Å
O ×2 at 0.8443 0.9293 0.4706; neighbours 1 P at 1.54 Å, 1 Mn at 1.95 Å, 1 Na at 2.58 Å
Volume 135.3 Å³ per formula unit, formation energy -2.016 eV/atom

Na5Mn2C2P2O14
Space group Pm (No. 6), 50 atoms in the conventional cell
Cell: a = 5.108 Å, b = 6.597 Å, c = 17.808 Å, β = 90.31 °
Na ×2 at 0.2402 0.7576 0.1268; neighbours 7 O at 2.33–2.82 Å
Na ×2 at 0.7587 0.2674 0.8734; neighbours 7 O at 2.21–2.93 Å
Na ×1 at 0.7698 0.0000 0.7098; neighbours 6 O at 2.41–2.63 Å
Na ×2 at 0.2459 0.7352 0.6310; neighbours 7 O at 2.25–2.81 Å
Na ×2 at 0.7583 0.2552 0.3755; neighbours 7 O at 2.23–2.87 Å
Na ×1 at 0.2420 0.5000 0.2878; neighbours 6 O at 2.30–2.68 Å
Mn ×1 at 0.7774 0.5000 0.0686; neighbours 6 O at 2.08–2.33 Å
Mn ×1 at 0.2146 0.0000 0.9286; neighbours 6 O at 1.90–2.42 Å
Mn ×1 at 0.7767 0.5000 0.5697; neighbours 6 O at 2.10–2.23 Å
Mn ×1 at 0.2195 0.0000 0.4261; neighbours 6 O at 1.91–2.12 Å
P ×1 at 0.6938 0.0000 0.0375; neighbours 4 O at 1.51–1.59 Å
P ×1 at 0.2990 0.5000 0.9591; neighbours 4 O at 1.53–1.55 Å
P ×1 at 0.7008 0.0000 0.5398; neighbours 4 O at 1.52–1.57 Å
P ×1 at 0.3004 0.5000 0.4564; neighbours 4 O at 1.52–1.54 Å
C ×1 at 0.7339 0.5000 0.2183; neighbours 3 O at 1.28 Å
C ×1 at 0.2761 0.0000 0.7847; neighbours 3 O at 1.27–1.31 Å
C ×1 at 0.7366 0.5000 0.7151; neighbours 3 O at 1.26–1.30 Å
C ×1 at 0.2807 0.0000 0.2900; neighbours 3 O at 1.23–1.33 Å
O ×1 at 0.2853 0.0000 0.2208; neighbours 1 C at 1.23 Å, 2 Na at 2.33 Å
O ×1 at 0.9594 0.5000 0.1865; neighbours 1 C at 1.29 Å, 1 Mn at 2.29 Å, 3 Na at 2.30–2.47 Å
O ×1 at 0.5263 0.5000 0.1775; neighbours 1 C at 1.28 Å, 1 Mn at 2.33 Å, 3 Na at 2.41–2.45 Å
O ×2 at 0.7640 0.8122 0.0822; neighbours 1 P at 1.51 Å, 1 Mn at 2.08 Å, 2 Na at 2.58–2.82 Å
O ×1 at 0.3857 0.0000 0.0237; neighbours 1 P at 1.59 Å, 1 Mn at 1.90 Å, 2 Na at 2.55 Å
O ×1 at 0.1872 0.5000 0.0387; neighbours 1 P at 1.53 Å, 1 Mn at 2.16 Å, 2 Na at 2.33 Å
O ×1 at 0.8195 0.0000 0.9593; neighbours 1 P at 1.54 Å, 1 Mn at 2.09 Å, 2 Na at 2.35 Å
O ×1 at 0.5995 0.5000 0.9620; neighbours 1 P at 1.54 Å, 1 Mn at 2.10 Å, 2 Na at 2.35 Å
O ×2 at 0.2077 0.3059 0.9170; neighbours 1 P at 1.55 Å, 1 Mn at 2.03 Å, 2 Na at 2.43–2.93 Å
O ×1 at 0.4946 0.0000 0.8193; neighbours 1 C at 1.27 Å, 3 Na at 2.41 Å, 1 Mn at 2.42 Å
O ×1 at 0.0650 0.0000 0.8260; neighbours 1 C at 1.31 Å, 1 Mn at 1.98 Å, 3 Na at 2.51–2.55 Å
O ×1 at 0.7112 0.5000 0.7853; neighbours 1 C at 1.26 Å, 2 Na at 2.21 Å
O ×1 at 0.2544 0.0000 0.7137; neighbours 1 C at 1.27 Å, 4 Na at 2.29–2.63 Å
O ×1 at 0.9634 0.5000 0.6831; neighbours 1 C at 1.29 Å, 1 Mn at 2.23 Å, 2 Na at 2.32 Å
O ×1 at 0.5354 0.5000 0.6703; neighbours 1 C at 1.30 Å, 1 Mn at 2.18 Å, 2 Na at 2.25 Å
O ×2 at 0.7641 0.8160 0.5880; neighbours 1 P at 1.52 Å, 1 Mn at 2.11 Å, 3 Na at 2.49–2.81 Å
O ×1 at 0.4007 0.0000 0.5204; neighbours 1 P at 1.57 Å, 1 Mn at 1.91 Å, 2 Na at 2.75 Å
O ×1 at 0.1789 0.5000 0.5343; neighbours 1 P at 1.52 Å, 1 Mn at 2.15 Å, 2 Na at 2.34 Å
O ×1 at 0.8467 0.0000 0.4647; neighbours 1 P at 1.53 Å, 1 Mn at 2.03 Å, 2 Na at 2.36 Å
O ×1 at 0.6009 0.5000 0.4628; neighbours 1 P at 1.54 Å, 1 Mn at 2.10 Å, 2 Na at 2.38 Å
O ×2 at 0.2142 0.3139 0.4098; neighbours 1 P at 1.54 Å, 1 Mn at 2.09 Å, 3 Na at 2.44–2.87 Å
O ×1 at 0.4822 0.0000 0.3344; neighbours 1 C at 1.29 Å, 1 Mn at 2.12 Å, 2 Na at 2.31 Å
O ×1 at 0.0589 0.0000 0.3282; neighbours 1 C at 1.33 Å, 1 Mn at 1.92 Å, 2 Na at 2.43 Å
O ×1 at 0.7171 0.5000 0.2901; neighbours 1 C at 1.28 Å, 4 Na at 2.23–2.68 Å
Volume 300.0 Å³ per formula unit, formation energy -2.235 eV/atom

Na5Mn2C2P2O14
Space group P1 (No. 1), 75 atoms in the conventional cell
Cell: a = 6.551 Å, b = 8.900 Å, c = 15.417 Å, α = 90.11 °, β = 90.12 °, γ = 92.36 °
Na: neighbours 6 to 7 O at 2.18–3.00 Å
Mn: neighbours 6 O at 1.89–2.33 Å
P: neighbours 4 O at 1.51–1.58 Å
C: neighbours 3 O at 1.25–1.32 Å
O: neighbours 0 to 1 C at 1.25–1.32 Å, 1 to 4 Na at 2.18–3.00 Å, 0 to 1 Mn at 1.89–2.33 Å, 0 to 1 P at 1.51–1.58 Å
Volume 299.4 Å³ per formula unit, formation energy -2.241 eV/atom

Na5Mn2C2P2O14
Space group Pm (No. 6), 25 atoms in the conventional cell
Cell: a = 5.062 Å, b = 6.761 Å, c = 8.822 Å, β = 90.46 °
Na ×2 at 0.2413 0.7428 0.7519; neighbours 7 O at 2.36–2.83 Å
Na ×2 at 0.7529 0.2421 0.2533; neighbours 7 O at 2.25–2.85 Å
Na ×1 at 0.2356 0.0000 0.0783; neighbours 6 O at 2.29–2.66 Å
Mn ×1 at 0.7740 0.0000 0.6373; neighbours 6 O at 2.08–2.27 Å
Mn ×1 at 0.2118 0.5000 0.3503; neighbours 6 O at 1.93–2.17 Å
P ×1 at 0.7083 0.5000 0.5800; neighbours 4 O at 1.51–1.58 Å
P ×1 at 0.2947 0.0000 0.4104; neighbours 4 O at 1.53 Å
C ×1 at 0.7308 0.0000 0.9349; neighbours 3 O at 1.28 Å
C ×1 at 0.2784 0.5000 0.0800; neighbours 3 O at 1.23–1.31 Å
O ×1 at 0.3039 0.5000 0.9413; neighbours 1 C at 1.23 Å, 2 Na at 2.36 Å
O ×1 at 0.9593 0.0000 0.8722; neighbours 1 C at 1.29 Å, 1 Mn at 2.27 Å, 3 Na at 2.29–2.49 Å
O ×1 at 0.5232 0.0000 0.8498; neighbours 1 C at 1.29 Å, 1 Mn at 2.27 Å, 3 Na at 2.41–2.50 Å
O ×2 at 0.7746 0.6859 0.6681; neighbours 1 P at 1.51 Å, 1 Mn at 2.14 Å, 2 Na at 2.50–2.83 Å
O ×1 at 0.4040 0.5000 0.5406; neighbours 1 P at 1.58 Å, 1 Mn at 1.93 Å, 2 Na at 2.62 Å
O ×1 at 0.1791 0.0000 0.5700; neighbours 1 P at 1.53 Å, 1 Mn at 2.14 Å, 2 Na at 2.39 Å
O ×1 at 0.8520 0.5000 0.4250; neighbours 1 P at 1.55 Å, 1 Mn at 1.94 Å, 2 Na at 2.36 Å
O ×1 at 0.5987 0.0000 0.4230; neighbours 1 P at 1.54 Å, 1 Mn at 2.08 Å, 2 Na at 2.36 Å
O ×2 at 0.2074 0.1821 0.3176; neighbours 1 P at 1.54 Å, 1 Mn at 2.17 Å, 3 Na at 2.40–2.85 Å
O ×1 at 0.4728 0.5000 0.1791; neighbours 1 C at 1.31 Å, 1 Mn at 2.01 Å, 2 Na at 2.34 Å
O ×1 at 0.0496 0.5000 0.1491; neighbours 1 C at 1.31 Å, 1 Mn at 1.95 Å, 2 Na at 2.48 Å
O ×1 at 0.7100 0.0000 0.0793; neighbours 1 C at 1.28 Å, 4 Na at 2.25–2.66 Å
Volume 301.9 Å³ per formula unit, formation energy -2.242 eV/atom